# Crystal structures (computed, machine-learned potential, ±0.03 eV per atom)

### LiCrPO4
Space group P-1 (No. 2), 84 atoms in the conventional cell
Cell: a = 7.382 Å, b = 8.569 Å, c = 14.614 Å, α = 88.35 °, β = 87.69 °, γ = 81.98 °
Li ×2 at 0.3571 0.9549 0.4080; neighbours 4 O at 1.90–2.00 Å
Li ×2 at 0.1051 0.9228 0.7617; neighbours 4 O at 1.90–2.01 Å
Li ×2 at 0.2844 0.9077 0.0914; neighbours 4 O at 1.90–2.06 Å
Li ×2 at 0.8372 0.5917 0.4278; neighbours 4 O at 1.96–2.00 Å
Li ×2 at 0.6714 0.5784 0.7451; neighbours 4 O at 1.87–2.07 Å
Li ×2 at 0.8115 0.5731 0.0868; neighbours 4 O at 1.91–2.02 Å
Cr ×2 at 0.0093 0.7482 0.9133; neighbours 5 O at 2.00–2.20 Å
Cr ×2 at 0.9575 0.7561 0.5890; neighbours 5 O at 1.98–2.33 Å
Cr ×2 at 0.5569 0.7742 0.2487; neighbours 4 O at 2.01–2.22 Å
Cr ×2 at 0.0064 0.7473 0.2507; neighbours 4 O at 2.04–2.25 Å
Cr ×2 at 0.4326 0.7273 0.9161; neighbours 5 O at 1.93–2.50 Å
Cr ×2 at 0.4963 0.7246 0.5708; neighbours 4 O at 1.99–2.10 Å
P ×2 at 0.7706 0.9401 0.4070; neighbours 4 O at 1.52–1.57 Å
P ×2 at 0.7095 0.8981 0.7682; neighbours 4 O at 1.50–1.55 Å
P ×2 at 0.7310 0.8989 0.0864; neighbours 4 O at 1.53 Å
P ×2 at 0.2443 0.6194 0.4230; neighbours 4 O at 1.53 Å
P ×2 at 0.2555 0.5836 0.7336; neighbours 4 O at 1.52–1.54 Å
P ×2 at 0.2231 0.5728 0.0901; neighbours 4 O at 1.52–1.57 Å
O ×2 at 0.5893 0.0496 0.3966; neighbours 1 P at 1.53 Å, 1 Li at 2.00 Å, 1 Cr at 2.01 Å
O ×2 at 0.0710 0.9810 0.6340; neighbours 1 P at 1.52 Å, 1 Li at 1.93 Å, 1 Cr at 2.33 Å
O ×2 at 0.2836 0.9366 0.9598; neighbours 1 P at 1.54 Å, 1 Li at 1.93 Å, 1 Cr at 2.07 Å
O ×2 at 0.5513 0.8475 0.8238; neighbours 1 P at 1.50 Å, 1 Cr at 1.93 Å
O ×2 at 0.7799 0.8968 0.5099; neighbours 1 P at 1.54 Å, 1 Li at 1.93 Å, 1 Cr at 2.03 Å
O ×2 at 0.3448 0.9409 0.2791; neighbours 1 P at 1.53 Å, 1 Li at 1.90 Å, 1 Cr at 2.01 Å
O ×2 at 0.8292 0.9013 0.1776; neighbours 1 P at 1.54 Å, 1 Li at 1.90 Å, 1 Cr at 2.04 Å
O ×2 at 0.8662 0.9182 0.8327; neighbours 1 P at 1.55 Å, 2 Li at 2.01–2.06 Å, 1 Cr at 2.05 Å
O ×2 at 0.5458 0.8414 0.1102; neighbours 1 P at 1.54 Å, 1 Li at 1.96 Å, 1 Cr at 2.09 Å
O ×2 at 0.7740 0.7730 0.6966; neighbours 1 P at 1.53 Å, 1 Li at 2.02 Å, 1 Cr at 2.03 Å
O ×2 at 0.8380 0.7758 0.0232; neighbours 1 P at 1.53 Å, 1 Li at 1.98 Å, 1 Cr at 2.00 Å
O ×2 at 0.7668 0.7862 0.3517; neighbours 1 P at 1.57 Å, 1 Li at 2.00 Å, 2 Cr at 2.22–2.25 Å
O ×2 at 0.1904 0.7140 0.8030; neighbours 1 P at 1.54 Å, 1 Li at 1.90 Å, 2 Cr at 2.05–2.50 Å
O ×2 at 0.1904 0.7272 0.1424; neighbours 1 P at 1.53 Å, 1 Li at 1.90 Å, 1 Cr at 2.04 Å
O ×2 at 0.3799 0.7349 0.4420; neighbours 1 P at 1.54 Å, 1 Li at 1.92 Å, 1 Cr at 2.10 Å
O ×2 at 0.0575 0.6690 0.4701; neighbours 1 P at 1.53 Å, 1 Li at 1.97 Å, 1 Cr at 1.98 Å
O ×2 at 0.4419 0.6103 0.6922; neighbours 1 P at 1.52 Å, 1 Li at 1.87 Å, 1 Cr at 2.05 Å
O ×2 at 0.2128 0.6132 0.3199; neighbours 1 P at 1.54 Å, 1 Li at 1.99 Å, 1 Cr at 2.06 Å
O ×2 at 0.2395 0.6131 0.9850; neighbours 1 P at 1.57 Å, 1 Li at 2.02 Å, 2 Cr at 2.05–2.20 Å
O ×2 at 0.1210 0.5841 0.6565; neighbours 1 P at 1.53 Å, 1 Li at 1.96 Å, 1 Cr at 2.03 Å
O ×2 at 0.7286 0.5772 0.2151; neighbours 1 P at 1.54 Å, 1 Li at 1.95 Å, 1 Cr at 2.02 Å
O ×2 at 0.6855 0.5450 0.5366; neighbours 1 P at 1.54 Å, 1 Li at 1.97 Å, 1 Cr at 1.99 Å
O ×2 at 0.6008 0.5277 0.8800; neighbours 1 P at 1.53 Å, 1 Cr at 2.04 Å, 1 Li at 2.07 Å
O ×2 at 0.0596 0.4856 0.1078; neighbours 1 P at 1.52 Å, 1 Li at 1.91 Å, 1 Cr at 2.17 Å
Volume 76.2 Å³ per formula unit, formation energy -17.10 eV per formula unit

### LiCrPO4
Space group P-1 (No. 2), 28 atoms in the conventional cell
Cell: a = 5.424 Å, b = 6.185 Å, c = 9.119 Å, α = 76.28 °, β = 84.44 °, γ = 76.12 °
Li ×2 at 0.3731 0.0054 0.7591; neighbours 5 O at 1.99–2.42 Å
Li ×2 at 0.8171 0.1548 0.5680; neighbours 4 O at 1.93–2.21 Å
Cr ×2 at 0.6685 0.3595 0.8863; neighbours 5 O at 1.97–2.53 Å
Cr ×2 at 0.2074 0.5190 0.7340; neighbours 4 O at 1.98–2.12 Å
P ×2 at 0.8073 0.8068 0.9470; neighbours 4 O at 1.52–1.56 Å
P ×2 at 0.6827 0.6842 0.5701; neighbours 4 O at 1.52–1.55 Å
O ×2 at 0.6040 0.6732 0.9316; neighbours 1 P at 1.56 Å, 2 Cr at 2.02–2.12 Å, 1 Li at 2.42 Å
O ×2 at 0.0702 0.7050 0.8861; neighbours 1 P at 1.52 Å, 2 Cr at 1.99–2.53 Å
O ×2 at 0.1647 0.2109 0.8843; neighbours 1 P at 1.54 Å, 1 Li at 1.99 Å, 1 Cr at 2.12 Å
O ×2 at 0.7007 0.0476 0.8580; neighbours 1 P at 1.52 Å, 1 Cr at 1.97 Å, 1 Li at 2.16 Å
O ×2 at 0.8651 0.8313 0.5813; neighbours 1 P at 1.52 Å, 2 Li at 1.93–2.10 Å
O ×2 at 0.7946 0.4402 0.6625; neighbours 1 P at 1.55 Å, 1 Cr at 2.07 Å, 1 Li at 2.11 Å
O ×2 at 0.4102 0.7679 0.6346; neighbours 1 P at 1.55 Å, 2 Li at 2.02–2.21 Å, 1 Cr at 2.09 Å
O ×2 at 0.3509 0.3114 0.5960; neighbours 1 P at 1.54 Å, 1 Cr at 1.98 Å, 1 Li at 2.10 Å
Volume 72.1 Å³ per formula unit, formation energy -17.10 eV per formula unit

### Li2Cr2P3O12
Space group P-1 (No. 2), 38 atoms in the conventional cell
Cell: a = 8.334 Å, b = 8.425 Å, c = 8.440 Å, α = 60.35 °, β = 60.53 °, γ = 60.66 °
Li ×2 at 0.1718 0.3129 0.5616; neighbours 4 O at 1.95–2.09 Å
Li ×2 at 0.7180 0.8345 0.9298; neighbours 5 O at 1.96–2.21 Å
Cr ×2 at 0.6297 0.1398 0.5773; neighbours 6 O at 1.85–1.95 Å
Cr ×2 at 0.8661 0.3664 0.9215; neighbours 6 O at 1.91–1.99 Å
P ×2 at 0.9703 0.0297 0.7480; neighbours 4 O at 1.52–1.54 Å
P ×2 at 0.2578 0.4597 0.7527; neighbours 4 O at 1.50–1.56 Å
P ×2 at 0.5412 0.7472 0.7471; neighbours 4 O at 1.49–1.56 Å
O ×2 at 0.0255 0.1601 0.0836; neighbours 1 P at 1.52 Å, 1 Cr at 1.96 Å, 1 Li at 2.11 Å
O ×2 at 0.6425 0.2853 0.0970; neighbours 1 P at 1.49 Å, 1 Cr at 1.91 Å
O ×2 at 0.7775 0.0870 0.7221; neighbours 1 P at 1.53 Å, 1 Cr at 1.90 Å, 1 Li at 2.08 Å
O ×2 at 0.7931 0.5474 0.0442; neighbours 1 P at 1.53 Å, 1 Cr at 1.95 Å, 1 Li at 1.99 Å
O ×2 at 0.1472 0.0051 0.5653; neighbours 1 P at 1.54 Å, 1 Cr at 1.85 Å
O ×2 at 0.9765 0.1920 0.7745; neighbours 1 P at 1.52 Å, 1 Li at 1.96 Å, 1 Cr at 1.97 Å
O ×2 at 0.4168 0.2586 0.7525; neighbours 1 P at 1.56 Å, 1 Cr at 1.87 Å, 1 Li at 2.21 Å
O ×2 at 0.0896 0.4600 0.7242; neighbours 1 P at 1.53 Å, 1 Li at 1.95 Å, 1 Cr at 1.99 Å
O ×2 at 0.7251 0.5696 0.7400; neighbours 1 P at 1.53 Å, 1 Cr at 1.97 Å, 1 Li at 2.09 Å
O ×2 at 0.4660 0.1799 0.4600; neighbours 1 P at 1.56 Å, 1 Cr at 1.87 Å, 1 Li at 2.05 Å
O ×2 at 0.4231 0.0996 0.2353; neighbours 1 P at 1.54 Å, 1 Cr at 1.95 Å, 1 Li at 1.96 Å
O ×2 at 0.6703 0.3764 0.4044; neighbours 1 P at 1.50 Å, 1 Cr at 1.88 Å
Volume 212.0 Å³ per formula unit, formation energy -46.48 eV per formula unit

### LiCr2P2O8
Space group P1 (No. 1), 39 atoms in the conventional cell
Cell: a = 6.283 Å, b = 8.926 Å, c = 8.932 Å, α = 60.63 °, β = 83.66 °, γ = 85.98 °
Li ×1 at 0.9386 0.6697 0.6229; neighbours 4 O at 1.95–2.12 Å
Li ×1 at 0.7901 0.9733 0.0140; neighbours 5 O at 1.94–2.23 Å
Li ×1 at 0.6503 0.3492 0.3539; neighbours 4 O at 1.90–2.36 Å
Cr ×1 at 0.5011 0.8755 0.7189; neighbours 4 O at 2.01–2.04 Å
Cr ×1 at 0.4749 0.7237 0.4090; neighbours 6 O at 1.91–2.08 Å
Cr ×1 at 0.4167 0.3845 0.9538; neighbours 6 O at 1.89–2.43 Å
Cr ×1 at 0.0590 0.6060 0.0526; neighbours 5 O at 1.97–2.46 Å
Cr ×1 at 0.0083 0.2832 0.5938; neighbours 6 O at 1.91–2.08 Å
Cr ×1 at 0.0285 0.1235 0.2697; neighbours 4 O at 2.01–2.09 Å
P ×1 at 0.9971 0.9536 0.6852; neighbours 4 O at 1.52–1.57 Å
P ×1 at 0.9975 0.6807 0.3350; neighbours 4 O at 1.52–1.56 Å
P ×1 at 0.9361 0.3427 0.9141; neighbours 4 O at 1.51–1.57 Å
P ×1 at 0.5484 0.6426 0.0953; neighbours 4 O at 1.51–1.57 Å
P ×1 at 0.4778 0.3248 0.6716; neighbours 4 O at 1.53–1.57 Å
P ×1 at 0.5280 0.0554 0.2959; neighbours 4 O at 1.52–1.56 Å
O ×1 at 0.5654 0.8291 0.9560; neighbours 1 P at 1.51 Å, 1 Cr at 2.03 Å, 1 Li at 2.23 Å
O ×1 at 0.1844 0.8306 0.7622; neighbours 1 P at 1.52 Å, 2 Cr at 2.01–2.46 Å
O ×1 at 0.8209 0.8488 0.6766; neighbours 1 P at 1.53 Å, 1 Li at 1.96 Å, 1 Cr at 2.02 Å
O ×1 at 0.4489 0.9143 0.4804; neighbours 1 P at 1.56 Å, 2 Cr at 2.04–2.08 Å
O ×1 at 0.5725 0.9482 0.2054; neighbours 1 P at 1.52 Å, 1 Li at 2.00 Å, 1 Cr at 2.01 Å
O ×1 at 0.3872 0.5584 0.0377; neighbours 1 P at 1.57 Å, 2 Cr at 2.02–2.08 Å
O ×1 at 0.7853 0.6915 0.4344; neighbours 1 P at 1.54 Å, 1 Li at 1.95 Å, 1 Cr at 1.97 Å
O ×1 at 0.1564 0.7541 0.4039; neighbours 1 P at 1.56 Å, 1 Cr at 2.00 Å, 1 Li at 2.09 Å
O ×1 at 0.9987 0.7804 0.1394; neighbours 1 P at 1.52 Å, 1 Li at 2.01 Å, 1 Cr at 2.05 Å
O ×1 at 0.7150 0.4169 0.9264; neighbours 1 P at 1.51 Å, 1 Cr at 1.89 Å
O ×1 at 0.9966 0.4016 0.7240; neighbours 1 P at 1.52 Å, 1 Cr at 1.91 Å, 1 Li at 2.12 Å
O ×1 at 0.4342 0.5118 0.6425; neighbours 1 P at 1.57 Å, 2 Cr at 2.02–2.43 Å
O ×1 at 0.0473 0.4932 0.3786; neighbours 1 P at 1.54 Å, 1 Cr at 1.92 Å
O ×1 at 0.7574 0.5394 0.1261; neighbours 1 P at 1.52 Å, 1 Cr at 1.97 Å, 1 Li at 1.99 Å
O ×1 at 0.4617 0.6121 0.2745; neighbours 1 P at 1.53 Å, 1 Cr at 1.91 Å, 1 Li at 2.36 Å
O ×1 at 0.4663 0.2218 0.8699; neighbours 1 P at 1.54 Å, 1 Cr at 1.93 Å
O ×1 at 0.6922 0.3115 0.5776; neighbours 1 P at 1.54 Å, 1 Li at 1.90 Å, 1 Cr at 2.00 Å
O ×1 at 0.3183 0.2580 0.6021; neighbours 1 P at 1.53 Å, 1 Cr at 1.95 Å
O ×1 at 0.1002 0.4348 0.9610; neighbours 1 P at 1.57 Å, 2 Cr at 2.01–2.05 Å
O ×1 at 0.9332 0.0501 0.7856; neighbours 1 P at 1.53 Å, 1 Li at 1.94 Å, 1 Cr at 1.99 Å
O ×1 at 0.0512 0.1094 0.5006; neighbours 1 P at 1.57 Å, 2 Cr at 2.02–2.08 Å
O ×1 at 0.3509 0.1923 0.2026; neighbours 1 P at 1.56 Å, 2 Cr at 2.05–2.09 Å
O ×1 at 0.7100 0.1506 0.3085; neighbours 1 P at 1.52 Å, 1 Li at 2.01 Å, 1 Cr at 2.01 Å
O ×1 at 0.9625 0.1526 0.0383; neighbours 1 P at 1.51 Å, 1 Cr at 2.04 Å, 1 Li at 2.10 Å
Volume 144.6 Å³ per formula unit, formation energy -31.52 eV per formula unit

### Li3CrP2O8
Space group C2/m (No. 12), 28 atoms in the conventional cell
Cell: a = 8.051 Å, b = 5.311 Å, c = 6.113 Å, β = 90.66 °
Li ×4 at 0.8264 0.5000 0.2734; neighbours 4 O at 1.88–2.08 Å
Li ×2 at 0.5000 0.5000 0.5000; neighbours 6 O at 2.01–2.20 Å
Cr ×2 at 0.0000 0.0000 0.0000; neighbours 6 O at 1.96–2.00 Å
P ×4 at 0.8505 0.5000 0.7658; neighbours 4 O at 1.49–1.56 Å
O ×4 at 0.7419 0.5000 0.9703; neighbours 1 P at 1.53 Å, 1 Cr at 1.96 Å, 1 Li at 1.97 Å
O ×4 at 0.7537 0.0000 0.4381; neighbours 1 P at 1.49 Å, 2 Li at 1.88–2.01 Å
O ×8 at 0.9692 0.7326 0.7720; neighbours 1 P at 1.56 Å, 1 Cr at 2.00 Å, 2 Li at 2.08–2.20 Å
Volume 130.7 Å³ per formula unit, formation energy -36.43 eV per formula unit

### Li2CrP2O8
Space group P-1 (No. 2), 26 atoms in the conventional cell
Cell: a = 4.724 Å, b = 8.073 Å, c = 8.529 Å, α = 115.06 °, β = 102.95 °, γ = 90.45 °
Li ×2 at 0.1324 0.9122 0.6829; neighbours 4 O at 1.95–2.24 Å
Li ×2 at 0.3605 0.5905 0.3985; neighbours 4 O at 1.82–2.36 Å
Cr ×2 at 0.2719 0.7620 0.0369; neighbours 6 O at 1.81–1.98 Å
P ×2 at 0.1391 0.3229 0.7606; neighbours 4 O at 1.50–1.58 Å
P ×2 at 0.3123 0.1955 0.1932; neighbours 4 O at 1.48–1.55 Å
O ×2 at 0.0234 0.8417 0.8733; neighbours 1 P at 1.54 Å, 1 Cr at 1.94 Å, 1 Li at 2.09 Å
O ×2 at 0.0893 0.5213 0.8748; neighbours 1 P at 1.53 Å, 1 Cr at 1.90 Å
O ×2 at 0.0203 0.7361 0.4317; neighbours 1 P at 1.50 Å, 2 Li at 1.95–2.00 Å
O ×2 at 0.0016 0.8080 0.1759; neighbours 1 P at 1.58 Å, 1 Cr at 1.87 Å, 1 Li at 2.24 Å
O ×2 at 0.4681 0.3032 0.7865; neighbours 1 P at 1.54 Å, 1 Cr at 1.98 Å, 1 Li at 2.36 Å
O ×2 at 0.5590 0.9823 0.8152; neighbours 1 P at 1.54 Å, 1 Cr at 1.95 Å, 1 Li at 2.02 Å
O ×2 at 0.5596 0.7325 0.9219; neighbours 1 P at 1.55 Å, 1 Cr at 1.81 Å
O ×2 at 0.6009 0.6576 0.6206; neighbours 1 P at 1.48 Å, 2 Li at 1.82–1.95 Å
Volume 142.6 Å³ per formula unit, formation energy -31.16 eV per formula unit

### Li3Cr3P4O16
Space group P2_1 (No. 4), 52 atoms in the conventional cell
Cell: a = 6.171 Å, b = 10.750 Å, c = 8.263 Å, β = 102.28 °
Li ×2 at 0.1615 0.6229 0.4209; neighbours 5 O at 1.96–2.32 Å
Li ×2 at 0.6486 0.8991 0.4503; neighbours 5 O at 1.91–2.29 Å
Li ×2 at 0.0607 0.2952 0.1556; neighbours 4 O at 1.92–1.96 Å
Cr ×2 at 0.0667 0.9107 0.2229; neighbours 5 O at 1.88–2.02 Å
Cr ×2 at 0.6056 0.6073 0.2139; neighbours 6 O at 1.89–2.30 Å
Cr ×2 at 0.6072 0.1733 0.1682; neighbours 6 O at 1.87–2.18 Å
P ×2 at 0.8595 0.3831 0.4085; neighbours 4 O at 1.50–1.54 Å
P ×2 at 0.3545 0.1422 0.3979; neighbours 4 O at 1.53–1.55 Å
P ×2 at 0.0870 0.5794 0.0909; neighbours 4 O at 1.52–1.55 Å
P ×2 at 0.5307 0.8947 0.1138; neighbours 4 O at 1.51–1.56 Å
O ×2 at 0.0755 0.4468 0.4100; neighbours 1 P at 1.50 Å, 2 Li at 1.91–1.96 Å
O ×2 at 0.1420 0.8175 0.4261; neighbours 1 P at 1.54 Å, 1 Cr at 1.92 Å, 1 Li at 2.10 Å
O ×2 at 0.5809 0.0812 0.3931; neighbours 1 P at 1.55 Å, 2 Li at 2.01–2.04 Å, 1 Cr at 2.14 Å
O ×2 at 0.6531 0.7020 0.4343; neighbours 1 P at 1.54 Å, 1 Cr at 2.05 Å, 1 Li at 2.12 Å
O ×2 at 0.1501 0.0594 0.3425; neighbours 1 P at 1.53 Å, 1 Cr at 1.89 Å
O ×2 at 0.8312 0.2773 0.2814; neighbours 1 P at 1.53 Å, 1 Cr at 1.87 Å, 1 Li at 1.94 Å
O ×2 at 0.6553 0.4668 0.3540; neighbours 1 P at 1.54 Å, 1 Cr at 1.89 Å
O ×2 at 0.9071 0.6377 0.1709; neighbours 1 P at 1.54 Å, 1 Cr at 1.99 Å, 1 Li at 2.32 Å
O ×2 at 0.7568 0.9108 0.2285; neighbours 1 P at 1.52 Å, 1 Cr at 1.92 Å, 1 Li at 2.08 Å
O ×2 at 0.3533 0.2404 0.2600; neighbours 1 P at 1.55 Å, 1 Li at 1.92 Å, 1 Cr at 2.01 Å
O ×2 at 0.3658 0.8784 0.2228; neighbours 1 P at 1.51 Å, 1 Cr at 1.88 Å, 1 Li at 2.29 Å
O ×2 at 0.2991 0.5850 0.2271; neighbours 1 P at 1.54 Å, 1 Cr at 1.93 Å, 1 Li at 2.01 Å
O ×2 at 0.8733 0.1568 0.0546; neighbours 1 P at 1.52 Å, 1 Li at 1.96 Å, 1 Cr at 2.07 Å
O ×2 at 0.0194 0.4475 0.0225; neighbours 1 P at 1.55 Å, 1 Li at 1.96 Å, 1 Cr at 2.02 Å
O ×2 at 0.4663 0.2682 0.9740; neighbours 1 P at 1.54 Å, 2 Cr at 1.94–2.30 Å
O ×2 at 0.4762 0.0164 0.0110; neighbours 1 P at 1.56 Å, 2 Cr at 2.06–2.18 Å
Volume 267.8 Å³ per formula unit, formation energy -64.22 eV per formula unit

### LiCrPO4
Space group Pm (No. 6), 14 atoms in the conventional cell
Cell: a = 4.971 Å, b = 6.326 Å, c = 5.047 Å, β = 113.75 °
Li ×1 at 0.3245 0.5000 0.6715; neighbours 4 O at 1.97–2.26 Å
Li ×1 at 0.6297 0.0000 0.3414; neighbours 4 O at 1.97–2.31 Å
Cr ×2 at 0.0033 0.2623 0.0045; neighbours 6 O at 2.03–2.48 Å
P ×1 at 0.2884 0.0000 0.6178; neighbours 4 O at 1.52–1.58 Å
P ×1 at 0.7076 0.5000 0.3727; neighbours 4 O at 1.50–1.59 Å
O ×1 at 0.7950 0.5000 0.7126; neighbours 1 P at 1.59 Å, 2 Cr at 2.07 Å, 1 Li at 2.26 Å
O ×2 at 0.1765 0.1979 0.7110; neighbours 1 P at 1.52 Å, 1 Cr at 2.03 Å, 1 Li at 2.09 Å
O ×1 at 0.6230 0.0000 0.7282; neighbours 1 P at 1.53 Å, 1 Li at 1.97 Å, 2 Cr at 2.48 Å
O ×1 at 0.9840 0.5000 0.2953; neighbours 1 P at 1.57 Å, 1 Li at 1.97 Å, 2 Cr at 2.13 Å
O ×2 at 0.5382 0.6991 0.2521; neighbours 1 P at 1.50 Å, 1 Li at 1.97 Å, 1 Cr at 2.45 Å
O ×1 at 0.1427 0.0000 0.2752; neighbours 1 P at 1.58 Å, 2 Cr at 2.08 Å, 1 Li at 2.31 Å
Volume 72.6 Å³ per formula unit, formation energy -16.65 eV per formula unit